## Crystal structure (calculated, ±3 kJ/mol per atom)

### RbCr2S4
Space group Pnma (No. 62), 28 atoms in the conventional cell
Cell: a = 13.370 Å, b = 3.401 Å, c = 13.816 Å
Rb ×4 at 0.1008 0.2500 0.3376; neighbours 8 S at 3.21–3.49 Å
Cr ×4 at 0.1039 0.7500 0.0319; neighbours 6 S at 2.36–2.44 Å
Cr ×4 at 0.2016 0.7500 0.5912; neighbours 5 S at 2.22–2.35 Å
S ×4 at 0.0871 0.2500 0.5742; neighbours 2 Cr at 2.30 Å, 3 Rb at 3.27 Å
S ×4 at 0.9954 0.7500 0.8970; neighbours 3 Cr at 2.36 Å, 1 Rb at 3.49 Å
S ×4 at 0.2109 0.7500 0.1719; neighbours 3 Cr at 2.35–2.40 Å, 2 Rb at 3.21 Å
S ×4 at 0.2085 0.2500 0.9563; neighbours 3 Cr at 2.22–2.44 Å, 2 Rb at 3.48 Å
Volume 157.1 Å³ per formula unit, formation energy -610 kJ/mol

* * *

## Crystal structure (±0.03 eV per atom)

### RbCr2S4
Space group Pnma (No. 62), 28 atoms in the conventional cell
Cell: a = 11.543 Å, b = 3.555 Å, c = 13.023 Å
Rb ×4 at 0.2438 0.2500 0.3339; neighbours 9 S at 3.09–3.86 Å
Cr ×4 at 0.0703 0.2500 0.1048; neighbours 6 S at 2.35–2.54 Å
Cr ×4 at 0.0747 0.2500 0.6048; neighbours 6 S at 2.38–2.51 Å
S ×4 at 0.0184 0.7500 0.7163; neighbours 3 Cr at 2.39–2.54 Å, 2 Rb at 3.10–3.14 Å
S ×4 at 0.0629 0.2500 0.9243; neighbours 3 Cr at 2.35–2.38 Å, 2 Rb at 3.09 Å
S ×4 at 0.1056 0.7500 0.4869; neighbours 3 Cr at 2.38–2.40 Å, 2 Rb at 3.11 Å
S ×4 at 0.2091 0.7500 0.1271; neighbours 3 Cr at 2.41–2.51 Å, 3 Rb at 3.25–3.86 Å
Volume 133.6 Å³ per formula unit, formation energy -6.24 eV per formula unit